# MgCrTiV2O10 polymorphs (computed, machine-learned potential, ±10 kJ/mol)

a) P1, 208.1 Å³ per formula unit, relative energy 117.1 kJ/mol
   Mg: 5 O at 2.03–2.11 Å
   Ti: 4 O at 1.78–1.82 Å
   V: 5 O at 1.59–2.01 Å
   Cr: 4 O at 1.67–1.79 Å
   O: 0 to 1 Cr at 1.67–1.79 Å, 1 V at 1.59–2.01 Å, 0 to 1 Ti at 1.78–1.82 Å, 0 to 1 Mg at 2.03–2.11 Å
b) Pm, 226.5 Å³ per formula unit, relative energy 129.2 kJ/mol
   Mg: 4 O at 1.90–2.02 Å
   Ti: 4 O at 1.76–1.86 Å
   V: 5 O at 1.59–2.00 Å
   Cr: 4 O at 1.65 Å
   O: 0 to 1 Cr at 1.65 Å, 1 V at 1.59–2.00 Å, 0 to 1 Mg at 1.90–2.02 Å, 0 to 1 Ti at 1.76–1.86 Å
c) C2, 202.3 Å³ per formula unit, relative energy 0.0 kJ/mol
   Mg: 6 O at 2.02–2.15 Å
   Ti: 4 O at 1.80–1.83 Å
   V: 5 O at 1.62–2.06 Å
   Cr: 4 O at 1.73–1.78 Å
   O: 1 V at 1.62–2.06 Å, 0 to 1 Cr at 1.73–1.78 Å, 0 to 1 Mg at 2.02–2.15 Å, 0 to 1 Ti at 1.80–1.83 Å
d) P-4m2, 220.2 Å³ per formula unit, relative energy 121.7 kJ/mol
   Mg: 4 O at 1.99 Å
   Ti: 4 O at 1.82 Å
   V: 5 O at 1.59–1.97 Å
   Cr: 4 O at 1.76 Å
   O: 0 to 1 Cr at 1.76 Å, 1 V at 1.59–1.97 Å, 0 to 1 Mg at 1.99 Å, 0 to 1 Ti at 1.82 Å

---

# MgCrW2O8 polymorphs (±1.9 kcal/mol)

a) P1, 159.9 Å³ per formula unit, energy above the lowest 16.7 kcal/mol; a = 4.871 Å, b = 5.224 Å, c = 6.871 Å, α = 72.8 °, β = 80.3 °, γ = 74.1 °
   Mg: 4 O at 1.93–2.07 Å
   Cr: 6 O at 1.95–1.99 Å
   W: 6 O at 1.76–2.29 Å
   O: 1 to 2 W at 1.76–2.29 Å, 0 to 1 Mg at 1.93–2.07 Å, 0 to 1 Cr at 1.95–1.99 Å
b) P1, 138.5 Å³ per formula unit, energy above the lowest 0.0 kcal/mol; a = 4.869 Å, b = 5.294 Å, c = 5.803 Å, α = 75.0 °, β = 88.6 °, γ = 73.7 °
   Mg: 5 O at 1.95–2.27 Å
   Cr: 6 O at 1.93–2.13 Å
   W: 6 O at 1.74–2.22 Å
   O: 1 to 2 W at 1.74–2.22 Å, 0 to 1 Mg at 1.95–2.27 Å, 0 to 1 Cr at 1.93–2.13 Å

---

# MgCrW2TeO12 polymorphs (±11 kJ/mol)

a) P1, 196.2 Å³ per formula unit, energy above the lowest 10.2 kJ/mol; a = 5.058 Å, b = 5.295 Å, c = 7.338 Å, α = 93.3 °, β = 90.3 °, γ = 90.9 °
   Mg: 6 O at 1.94–2.39 Å
   Cr: 6 O at 1.70–2.06 Å
   Te: 6 O at 1.87–1.95 Å
   W: 6 O at 1.75–2.11 Å
   O: 1 W at 1.75–2.11 Å, 0 to 1 Te at 1.87–1.95 Å, 0 to 1 Mg at 1.94–2.39 Å, 0 to 1 Cr at 1.70–2.06 Å
b) P1, 196.9 Å³ per formula unit, energy above the lowest 8.6 kJ/mol; a = 5.080 Å, b = 5.278 Å, c = 7.349 Å, α = 87.5 °, β = 89.6 °, γ = 89.5 °
   Mg: 6 O at 1.95–2.35 Å
   Cr: 6 O at 1.69–2.05 Å
   Te: 6 O at 1.87–1.93 Å
   W: 6 O at 1.75–2.12 Å
   O: 1 W at 1.75–2.12 Å, 0 to 1 Te at 1.87–1.93 Å, 0 to 1 Cr at 1.69–2.05 Å, 0 to 1 Mg at 1.95–2.35 Å
c) P1, 195.7 Å³ per formula unit, energy above the lowest 0.0 kJ/mol; a = 5.061 Å, b = 5.304 Å, c = 7.305 Å, α = 86.6 °, β = 90.0 °, γ = 89.2 °
   Mg: 6 O at 1.98–2.18 Å
   Cr: 6 O at 1.70–2.10 Å
   Te: 6 O at 1.88–1.93 Å
   W: 6 O at 1.78–2.10 Å
   O: 0 to 1 Te at 1.88–1.93 Å, 1 W at 1.78–2.10 Å, 0 to 1 Cr at 1.70–2.10 Å, 0 to 1 Mg at 1.98–2.18 Å

---

# MgCu2Al2O6 polymorphs (±1.7 kcal/mol)

a) Cm, 111.3 Å³ per formula unit, relative energy 0.0 kcal/mol
   Mg: 5 O at 1.90–2.55 Å
   Al: 5 to 6 O at 1.77–2.03 Å
   Cu: 4 O at 1.89–1.98 Å
   O: 0 to 3 Al at 1.77–2.03 Å, 0 to 3 Mg at 1.90–2.55 Å, 0 to 3 Cu at 1.89–1.98 Å

b) Cm, 108.9 Å³ per formula unit, relative energy 9.5 kcal/mol
   Mg: 6 O at 2.05–2.07 Å
   Al: 5 to 6 O at 1.78–2.08 Å
   Cu: 3 to 4 O at 1.82–2.06 Å
   O: 0 to 3 Cu at 1.82–2.06 Å, 0 to 3 Al at 1.78–2.08 Å, 0 to 3 Mg at 2.05–2.07 Å